Polymorphs of Li5Mn3Fe2O10 (calculated, from a machine-learned potential, ±7 meV/atom)

A) P-1, 178.7 Å³ per formula unit, energy above the lowest 4 meV/atom
   Li: 6 O at 2.01–2.34 Å
   Mn: 6 O at 1.89–2.23 Å
   Fe: 6 O at 1.92–2.14 Å
   O: 0 to 3 Mn at 1.89–2.23 Å, 1 to 2 Fe at 1.92–2.14 Å, 2 to 4 Li at 2.01–2.34 Å
B) P-1, 178.3 Å³ per formula unit, energy above the lowest 0 meV/atom
   Li: 5 to 6 O at 2.00–2.29 Å
   Mn: 6 O at 1.89–2.29 Å
   Fe: 6 O at 1.97–2.07 Å
   O: 1 to 3 Mn at 1.89–2.29 Å, 2 to 4 Li at 2.00–2.29 Å, 1 to 2 Fe at 1.97–2.07 Å

Polymorphs of Li2Mn2FeO6 (±1.7 kcal/mol)

a) P1, 107.1 Å³ per formula unit, relative energy 2.5 kcal/mol; a = 4.982 Å, b = 4.993 Å, c = 9.947 Å, α = 79.7 °, β = 84.4 °, γ = 61.7 °
   Li: 5 to 6 O at 1.97–2.45 Å
   Mn: 6 O at 1.86–2.24 Å
   Fe: 6 O at 1.94–2.18 Å
   O: 2 Mn at 1.86–2.24 Å, 1 to 2 Li at 1.97–2.45 Å, 1 Fe at 1.94–2.18 Å
b) P1, 107.6 Å³ per formula unit, relative energy 3.8 kcal/mol; a = 4.982 Å, b = 4.986 Å, c = 10.152 Å, α = 76.7 °, β = 89.1 °, γ = 61.9 °
   Li: 5 to 6 O at 1.95–2.36 Å
   Mn: 6 O at 1.84–2.18 Å
   Fe: 6 O at 1.94–2.23 Å
   O: 2 Mn at 1.84–2.18 Å, 1 to 2 Li at 1.95–2.36 Å, 1 Fe at 1.94–2.23 Å
c) P1, 106.4 Å³ per formula unit, relative energy 0.0 kcal/mol; a = 6.471 Å, b = 6.505 Å, c = 8.499 Å, α = 70.8 °, β = 70.9 °, γ = 82.7 °
   Li: 6 O at 2.00–2.39 Å
   Mn: 6 O at 1.86–2.24 Å, 0 to 1 Mn at 2.81 Å
   Fe: 6 O at 1.97–2.07 Å
   O: 1 to 3 Mn at 1.86–2.24 Å, 0 to 2 Fe at 1.97–2.07 Å, 2 Li at 2.00–2.39 Å

Polymorphs of Mg14MnFe (±10 kJ/mol)

a) Amm2, 337.9 Å³ per formula unit, relative energy 0.0 kJ/mol
   Mg: 8 to 12 Mg at 3.00–3.23 Å, 0 to 2 Mn at 2.96–3.18 Å, 0 to 2 Fe at 2.94–3.17 Å
   Mn: 10 Mg at 2.96–3.18 Å, 2 Fe at 3.11 Å
   Fe: 10 Mg at 2.94–3.17 Å, 2 Mn at 3.11 Å
b) P-6m2, 338.0 Å³ per formula unit, relative energy 8.3 kJ/mol
   Mg: 10 to 12 Mg at 3.02–3.23 Å, 0 to 2 Mn at 3.08–3.13 Å, 0 to 2 Fe at 3.00–3.13 Å
   Mn: 12 Mg at 3.08–3.13 Å
   Fe: 12 Mg at 3.00–3.13 Å

Polymorphs of Mg6MnFeO8 (±7 meV/atom)

1) P4/mmm, 152.5 Å³ per formula unit, relative energy 4 meV/atom; a = 4.248 Å, c = 8.451 Å
   Mg: 6 O at 2.09–2.13 Å
   Mn: 6 O at 2.12–2.15 Å
   Fe: 6 O at 2.08–2.12 Å
   O: 0 to 2 Fe at 2.08–2.12 Å, 4 to 6 Mg at 2.09–2.13 Å, 0 to 2 Mn at 2.12–2.15 Å
2) P4/mmm, 152.2 Å³ per formula unit, relative energy 0 meV/atom; a = 4.234 Å, c = 8.491 Å
   Mg: 6 O at 2.06–2.15 Å
   Mn: 6 O at 2.12–2.18 Å
   Fe: 6 O at 2.12–2.16 Å
   O: 2 to 6 Mg at 2.06–2.15 Å, 0 to 2 Mn at 2.12–2.18 Å, 0 to 2 Fe at 2.12–2.16 Å

Polymorphs of Mn2Fe3Si3O12 (±13 kJ/mol)

A) C2/c, 198.5 Å³ per formula unit, relative energy 0.0 kJ/mol; a = 11.736 Å, b = 16.377 Å, c = 10.120 Å, β = 125.3 °
   Mn: 6 O at 1.88–2.14 Å
   Fe: 8 O at 2.16–2.55 Å
   Si: 4 O at 1.62–1.65 Å
   O: 1 Si at 1.62–1.65 Å, 1 Mn at 1.88–2.14 Å, 2 Fe at 2.16–2.55 Å

B) I4_1/acd, 197.7 Å³ per formula unit, relative energy 10.7 kJ/mol; a = 11.735 Å, c = 11.484 Å
   Mn: 6 O at 1.89–2.09 Å
   Fe: 8 O at 2.20–2.43 Å
   Si: 4 O at 1.63 Å
   O: 1 Si at 1.63 Å, 1 Mn at 1.89–2.09 Å, 2 Fe at 2.20–2.43 Å

Polymorphs of Mg6MnFe (±1.2 kcal/mol)

a) Amm2, 157.1 Å³ per formula unit, energy above the lowest 1.1 kcal/mol; a = 4.878 Å, b = 6.067 Å, c = 10.616 Å
   Mg (0.500, 0.250, 0.418): 8 Mg at 3.03 Å, 2 Mn at 3.05 Å, 2 Fe at 3.05 Å
   Mg (0.000, 0.746, 0.087): 8 Mg at 2.93–3.19 Å, 2 Fe at 2.98 Å, 2 Mn at 3.01 Å
   Mg (0.000, 0.000, 0.328): 2 Mn at 2.97 Å, 10 Mg at 2.98–3.14 Å
   Mg (0.000, 0.500, 0.325): 10 Mg at 2.93–3.19 Å, 2 Fe at 2.95 Å
   Mn (0.500, 0.000, 0.168): 10 Mg at 2.97–3.06 Å, 2 Fe at 3.03 Å
   Fe (0.500, 0.500, 0.168): 10 Mg at 2.95–3.06 Å, 2 Mn at 3.03 Å
b) Amm2, 157.2 Å³ per formula unit, energy above the lowest 0.0 kcal/mol; a = 4.850 Å, b = 6.096 Å, c = 10.634 Å
   Mg (0.500, 0.262, 0.087): 8 Mg at 2.90–3.19 Å, 2 Mn at 2.90–3.23 Å, 2 Fe at 2.98 Å
   Mg (0.500, 0.000, 0.333): 10 Mg at 3.01–3.07 Å, 2 Mn at 3.05 Å
   Mg (0.000, 0.742, 0.413): 2 Fe at 2.91–3.22 Å, 8 Mg at 2.95–3.15 Å, 2 Mn at 2.99 Å
   Mg (0.000, 0.000, 0.166): 10 Mg at 3.01–3.07 Å, 2 Fe at 3.05 Å
   Mn (0.500, 0.500, 0.324): 2 Fe at 2.88 Å, 10 Mg at 2.90–3.23 Å
   Fe (0.000, 0.500, 0.177): 2 Mn at 2.88 Å, 10 Mg at 2.91–3.22 Å